Relaxed crystal structure (computed, machine-learned potential, ±0.03 eV per atom)

Cu3LaFe4O12
Space group Im-3 (No. 204), 40 atoms in the conventional cell
Cell: a = 7.386 Å
La ×2 at 0.5000 0.5000 0.5000; neighbours 12 O at 2.62 Å
Fe ×8 at 0.7500 0.2500 0.2500; neighbours 6 O at 2.00 Å
Cu ×6 at 0.5000 0.0000 0.0000; neighbours 4 O at 1.86 Å
O ×24 at 0.6683 0.1876 0.5000; neighbours 1 Cu at 1.86 Å, 2 Fe at 2.00 Å, 1 La at 2.62 Å
Volume 201.4 Å³ per formula unit, formation energy -31.77 eV per formula unit
Same arrangement of atoms: Cu3CeMn4O12, CaCu3Fe4O12, CaCo4Cu3O12, Cu3PrMn4O12